# Relaxed crystal structures (calculated, ±1.2 kcal/mol per atom)

SiO2
Space group I4/mmm (No. 139), 48 atoms in the conventional cell
Cell: a = 12.976 Å, c = 5.228 Å
Si ×16 at 0.8815 0.7098 0.5000; neighbours 4 O at 1.60 Å
O ×16 at 0.8580 0.6420 0.2500; neighbours 2 Si at 1.60 Å
O ×8 at 0.0000 0.7440 0.5000; neighbours 2 Si at 1.60 Å
O ×8 at 0.8123 0.8123 0.5000; neighbours 2 Si at 1.60 Å
Volume 55.0 Å³ per formula unit, formation energy -218 kcal/mol

---

Na5Al3H14
Space group P4/mnc (No. 128), 44 atoms in the conventional cell
Cell: a = 6.651 Å, c = 10.192 Å
Na ×2 at 0.0000 0.0000 0.5000; neighbours 8 H at 2.46 Å
Na ×8 at 0.2858 0.7858 0.2500; neighbours 8 H at 2.19–2.72 Å
Al ×2 at 0.0000 0.0000 0.0000; neighbours 6 H at 1.72 Å
Al ×4 at 0.0000 0.5000 0.0000; neighbours 6 H at 1.72–1.75 Å
H ×16 at 0.5438 0.8201 0.1177; neighbours 1 Al at 1.72 Å, 3 Na at 2.19–2.46 Å
H ×4 at 0.0000 0.0000 0.1703; neighbours 1 Al at 1.74 Å, 4 Na at 2.51 Å
H ×8 at 0.7525 0.0760 0.0000; neighbours 2 Al at 1.72–1.75 Å, 2 Na at 2.72 Å
Volume 225.4 Å³ per formula unit, formation energy -116 kcal/mol
Same arrangement of atoms: K5Sc3F14

# Relaxed crystal structures (±5 kJ/mol per atom)

CdHo4S7
Space group Cm (No. 8), 24 atoms in the conventional cell
Cell: a = 12.583 Å, b = 3.794 Å, c = 11.444 Å, β = 105.67 °
Ho ×2 at 0.8003 0.5000 0.1926
Ho ×2 at 0.6860 0.0000 0.7921
Ho ×2 at 0.9945 0.0000 0.0027
Ho ×2 at 0.8889 0.0000 0.5705
Cd ×2 at 0.6171 0.5000 0.4202
S ×2 at 0.7642 0.5000 0.6448
S ×2 at 0.7441 0.0000 0.3494
S ×2 at 0.6549 0.0000 0.0476
S ×2 at 0.8348 0.5000 0.9461
S ×2 at 0.9592 0.0000 0.2202
S ×2 at 0.5358 0.5000 0.7880
S ×2 at 0.5202 0.0000 0.5257
Volume 263.0 Å³ per formula unit, formation energy -2429 kJ/mol

---

AgNd3SiSe7
Space group P6_3 (No. 173), 24 atoms in the conventional cell
Cell: a = 10.573 Å, c = 5.954 Å
Nd ×6 at 0.1260 0.7683 0.9652
Si ×2 at 0.6667 0.3333 0.8767
Ag ×2 at 0.0000 0.0000 0.0281
Se ×6 at 0.4789 0.5859 0.2261
Se ×6 at 0.8239 0.7287 0.9795
Se ×2 at 0.6667 0.3333 0.2526
Volume 288.2 Å³ per formula unit, formation energy -1835 kJ/mol
Same arrangement of atoms: CuDy3GeS7, CuLa3SnSe7, CuGd3GeS7, CuEr3SiS7

---

PdSb
Space group P6_3/mmc (No. 194), 4 atoms in the conventional cell
Cell: a = 4.059 Å, c = 5.577 Å
Sb ×2 at 0.3333 0.6667 0.2500
Pd ×2 at 0.0000 0.0000 0.0000
Volume 39.8 Å³ per formula unit, formation energy -95 kJ/mol
Same arrangement of atoms: CuAs, PtSb, PdTe, MnSb

---

BaAl3P2O14
Space group P1 (No. 1), 20 atoms in the conventional cell
Cell: a = 6.859 Å, b = 7.065 Å, c = 7.331 Å, α = 91.20 °, β = 117.63 °, γ = 118.98 °
Ba ×1 at 0.6711 0.5005 0.8372
Al ×1 at 0.6655 0.5298 0.3178
Al ×1 at 0.1795 0.5274 0.3160
Al ×1 at 0.1537 0.9953 0.3175
P ×1 at 0.2352 0.7938 0.6851
P ×1 at 0.0862 0.2173 0.9511
O ×1 at 0.5283 0.6720 0.3882
O ×1 at 0.9122 0.1276 0.6910
O ×1 at 0.9464 0.6542 0.6179
O ×1 at 0.3218 0.6541 0.6246
O ×1 at 0.4193 0.8650 0.9430
O ×1 at 0.2333 0.2884 0.4065
O ×1 at 0.4567 0.2874 0.4058
O ×1 at 0.8442 0.4368 0.2505
O ×1 at 0.0054 0.9989 0.0075
O ×1 at 0.3035 0.0054 0.6139
O ×1 at 0.8242 0.7622 0.2273
O ×1 at 0.1657 0.7631 0.2322
O ×1 at 0.3764 0.3618 0.0253
O ×1 at 0.0157 0.3635 0.0251
Volume 261.1 Å³ per formula unit, formation energy -4186 kJ/mol

---

WTeSe
Space group P-3m1 (No. 164), 12 atoms in the conventional cell
Cell: a = 3.390 Å, c = 37.063 Å
Te ×2 at 0.3333 0.6667 0.4541
Te ×2 at 0.6667 0.3333 0.6461
W ×2 at 0.3333 0.6667 0.2215
W ×2 at 0.3333 0.6667 0.5960
Se ×2 at 0.3333 0.6667 0.8225
Se ×2 at 0.6667 0.3333 0.2656
Volume 92.2 Å³ per formula unit, formation energy -96 kJ/mol
Same arrangement of atoms: WTeS, MoTeSe, MoTeS

---

Ag3SbO4
Space group P4_122 (No. 91), 32 atoms in the conventional cell
Cell: a = 7.056 Å, c = 8.743 Å
Ag ×4 at 0.2382 0.5000 0.7500
Ag ×4 at 0.6935 0.5000 0.7500
Ag ×4 at 0.2962 0.0000 0.7500
Sb ×4 at 0.7774 0.0000 0.7500
O ×8 at 0.9845 0.1969 0.7286
O ×8 at 0.5839 0.8033 0.7331
Volume 108.8 Å³ per formula unit, formation energy -635 kJ/mol